Relaxed crystal structures (computed, ±0.03 eV/atom)

### Zn2Ti3O8
Space group P6_3mc (No. 186), 26 atoms in the conventional cell
Cell: a = 5.905 Å, c = 9.323 Å
Ti ×6 at 0.8377 0.1623 0.7439; neighbours 6 O at 1.90–2.03 Å, 2 Ti at 2.88 Å
Zn ×2 at 0.3333 0.6667 0.5283; neighbours 6 O at 2.06–2.15 Å
Zn ×2 at 0.3333 0.6667 0.9178; neighbours 4 O at 1.95–2.01 Å
O ×6 at 0.1617 0.3234 0.6446; neighbours 2 Ti at 1.90 Å, 1 Zn at 2.06 Å
O ×6 at 0.4820 0.9640 0.3654; neighbours 2 Zn at 1.95–2.15 Å, 2 Ti at 2.00 Å
O ×2 at 0.0000 0.0000 0.8521; neighbours 3 Ti at 1.94 Å
O ×2 at 0.6667 0.3333 0.6334; neighbours 1 Zn at 2.01 Å, 3 Ti at 2.03 Å
Volume 140.7 Å³ per formula unit, formation energy −2.809 eV/atom

---

### Zr5Ti7O24
Space group P2 (No. 3), 36 atoms in the conventional cell
Cell: a = 4.790 Å, b = 5.432 Å, c = 14.918 Å, β = 92.56 °
Zr ×1 at 0.0000 0.8108 0.0000; neighbours 6 O at 2.01–2.14 Å
Zr ×1 at 0.0000 0.2234 0.5000; neighbours 8 O at 2.06–2.56 Å
Zr ×2 at 0.0243 0.7820 0.3354; neighbours 8 O at 2.03–2.80 Å
Zr ×1 at 0.5000 0.3000 0.0000; neighbours 8 O at 2.01–2.91 Å
Ti ×2 at 0.9726 0.1918 0.8282; neighbours 6 O at 1.88–2.19 Å
Ti ×2 at 0.5292 0.3151 0.3303; neighbours 6 O at 1.85–2.11 Å
Ti ×2 at 0.5251 0.6917 0.1660; neighbours 6 O at 1.86–2.22 Å
Ti ×1 at 0.5000 0.6740 0.5000; neighbours 6 O at 1.86–2.06 Å
O ×2 at 0.7525 0.8996 0.5516; neighbours 1 Ti at 1.86 Å, 2 Zr at 2.06–2.27 Å
O ×2 at 0.8091 0.1136 0.0652; neighbours 1 Ti at 1.91 Å, 2 Zr at 2.01–2.14 Å
O ×2 at 0.7234 0.9082 0.8916; neighbours 2 Ti at 1.86–2.19 Å, 2 Zr at 2.11–2.91 Å
O ×2 at 0.8071 0.8902 0.2185; neighbours 2 Ti at 1.87–2.09 Å, 1 Zr at 2.08 Å
O ×2 at 0.7811 0.0944 0.3846; neighbours 1 Ti at 1.86 Å, 2 Zr at 2.10–2.20 Å
O ×2 at 0.7396 0.1111 0.7235; neighbours 2 Ti at 1.85–1.93 Å, 1 Zr at 2.31 Å
O ×2 at 0.7201 0.6039 0.0621; neighbours 1 Ti at 1.91 Å, 2 Zr at 2.01–2.15 Å
O ×2 at 0.7838 0.3999 0.2323; neighbours 3 Ti at 1.88–2.22 Å, 1 Zr at 2.80 Å
O ×2 at 0.7093 0.4054 0.5733; neighbours 2 Ti at 1.94–2.06 Å, 2 Zr at 2.06–2.74 Å
O ×2 at 0.7267 0.4013 0.8868; neighbours 2 Ti at 1.88–2.12 Å, 1 Zr at 2.12 Å
O ×2 at 0.7619 0.5709 0.4093; neighbours 2 Ti at 1.97–2.11 Å, 2 Zr at 2.06–2.56 Å
O ×2 at 0.6566 0.6169 0.7272; neighbours 2 Ti at 1.89–2.04 Å, 1 Zr at 2.03 Å
Volume 387.8 Å³ per formula unit, formation energy −3.468 eV/atom

---

### ZrTiO3
Space group Pm-3m (No. 221), 5 atoms in the conventional cell
Cell: a = 3.806 Å
Zr ×1 at 0.0000 0.0000 0.0000; neighbours 12 O at 2.69 Å
Ti ×1 at 0.5000 0.5000 0.5000; neighbours 6 O at 1.90 Å
O ×3 at 0.5000 0.5000 0.0000; neighbours 2 Ti at 1.90 Å, 4 Zr at 2.69 Å
Volume 55.1 Å³ per formula unit, formation energy −2.538 eV/atom

---

### ZrTi2O
Space group Cmmm (No. 65), 16 atoms in the conventional cell
Cell: a = 4.894 Å, b = 8.092 Å, c = 6.061 Å
Zr ×2 at 0.0000 0.5000 0.0000; neighbours 4 O at 2.36 Å, 2 Zr at 3.03 Å, 4 Ti at 3.12 Å
Zr ×2 at 0.0000 0.5000 0.5000; neighbours 2 Zr at 3.03 Å, 12 Ti at 3.11–3.16 Å
Ti ×8 at 0.0000 0.8363 0.2518; neighbours 2 O at 2.08 Å, 5 Ti at 2.65–3.05 Å, 4 Zr at 3.11–3.16 Å
O ×4 at 0.7500 0.7500 0.0000; neighbours 4 Ti at 2.08 Å, 2 Zr at 2.36 Å
Volume 60.0 Å³ per formula unit, formation energy −1.431 eV/atom